## Relaxed crystal structures (calculated, ±0.03 eV/atom)

Li5NbO5
Space group C2/c (No. 15), 44 atoms in the conventional cell
Cell: a = 5.646 Å, b = 9.164 Å, c = 8.924 Å, β = 104.11 °
Li ×8 at 0.8758 0.8249 0.4400
Li ×8 at 0.1572 0.3873 0.0415
Li ×4 at 0.0000 0.6689 0.2500
Nb ×4 at 0.0000 0.0876 0.2500
O ×8 at 0.1584 0.1699 0.1067
O ×8 at 0.8132 0.6118 0.4120
O ×4 at 0.0000 0.8855 0.2500
Volume 112.0 Å³ per formula unit, formation energy -2.464 eV/atom

---

Na8NiO6
Space group P6_3cm (No. 185), 30 atoms in the conventional cell
Cell: a = 6.267 Å, c = 12.548 Å
Na ×6 at 0.7047 0.7047 0.2691
Na ×6 at 0.6119 0.6119 0.6243
Na ×4 at 0.6667 0.3333 0.9112
Ni ×2 at 0.0000 0.0000 0.4970
O ×6 at 0.7259 0.7259 0.4521
O ×4 at 0.6667 0.3333 0.7218
O ×2 at 0.0000 0.0000 0.6455
Volume 213.4 Å³ per formula unit, formation energy -1.344 eV/atom
Same arrangement of atoms: Li8SiO6, Na8CoO6, Rb8SnO6, Na8NbO6

---

Sr2Cu3I2O4
Space group I4/mmm (No. 139), 22 atoms in the conventional cell
Cell: a = 5.516 Å, c = 14.180 Å
Sr ×4 at 0.5000 0.5000 0.8804
Cu ×4 at 0.5000 0.0000 0.5000
Cu ×2 at 0.0000 0.0000 0.0000
I ×4 at 0.0000 0.5000 0.7500
O ×8 at 0.2500 0.7500 0.5000
Volume 215.7 Å³ per formula unit, formation energy -1.577 eV/atom